Relaxed crystal structures (computed, machine-learned potential, ±5 kJ/mol per atom)

### Au4In3Sn3
Space group P3m1 (No. 156), 10 atoms in the conventional cell
Cell: a = 4.453 Å, c = 13.132 Å
In ×1 at 0.6667 0.3333 0.4317; neighbours 4 Au at 2.76–2.80 Å, 3 In at 3.14 Å, 3 Sn at 3.45 Å
In ×1 at 0.3333 0.6667 0.5693; neighbours 4 Au at 2.76–2.81 Å, 3 In at 3.14 Å, 3 Sn at 3.48 Å
In ×1 at 0.3333 0.6667 0.9271; neighbours 4 Au at 2.74–2.84 Å, 6 Sn at 3.18–3.49 Å
Sn ×1 at 0.6667 0.3333 0.0690; neighbours 4 Au at 2.75–2.80 Å, 3 In at 3.18 Å
Sn ×1 at 0.0000 0.0000 0.7477; neighbours 6 Au at 2.90–2.94 Å, 6 In at 3.48 Å
Sn ×1 at 0.0000 0.0000 0.2562; neighbours 6 Au at 2.88–2.97 Å, 3 In at 3.45 Å
Au ×1 at 0.6667 0.3333 0.6448; neighbours 4 In at 2.76–2.80 Å, 1 Au at 2.77 Å, 3 Sn at 2.90 Å
Au ×1 at 0.3333 0.6667 0.3555; neighbours 4 In at 2.76–2.81 Å, 1 Au at 2.79 Å, 3 Sn at 2.88 Å
Au ×1 at 0.3333 0.6667 0.1431; neighbours 6 Sn at 2.75–2.97 Å, 1 Au at 2.79 Å, 1 In at 2.84 Å
Au ×1 at 0.6667 0.3333 0.8557; neighbours 3 In at 2.74 Å, 1 Au at 2.77 Å, 4 Sn at 2.80–2.94 Å
Volume 225.5 Å³ per formula unit, formation energy -166 kJ/mol

### Sr2Au3In4
Space group P-62m (No. 189), 36 atoms in the conventional cell
Cell: a = 14.864 Å, c = 4.535 Å
Sr ×3 at 0.4506 0.0000 0.5000; neighbours 6 Au at 3.05–4.03 Å, 8 In at 3.36–3.43 Å, 4 Sr at 4.35–4.54 Å
Sr ×2 at 0.3333 0.6667 0.5000; neighbours 6 Au at 3.39 Å, 9 In at 3.68–3.76 Å, 5 Sr at 4.35–4.54 Å
Sr ×3 at 0.8181 0.0000 0.0000; neighbours 6 Au at 3.31–3.52 Å, 10 In at 3.53–3.79 Å, 4 Sr at 4.54–4.68 Å
In ×6 at 0.1832 0.3811 0.5000; neighbours 4 Au at 2.71–2.87 Å, 4 In at 3.14–3.27 Å, 4 Sr at 3.36–3.72 Å
In ×3 at 0.2797 0.0000 0.0000; neighbours 4 Au at 2.71–2.88 Å, 4 In at 3.27 Å, 4 Sr at 3.40–3.65 Å
In ×6 at 0.3512 0.4748 0.0000; neighbours 4 Au at 2.78–2.95 Å, 3 In at 3.14–3.18 Å, 5 Sr at 3.43–3.79 Å
In ×1 at 0.0000 0.0000 0.5000; neighbours 3 Au at 2.67 Å, 6 Sr at 3.53 Å
Au ×6 at 0.1713 0.4899 0.0000; neighbours 5 In at 2.78–2.88 Å, 4 Sr at 3.24–3.39 Å
Au ×3 at 0.1796 0.0000 0.5000; neighbours 5 In at 2.67–2.87 Å, 5 Sr at 3.52–4.03 Å
Au ×3 at 0.6555 0.0000 0.5000; neighbours 6 In at 2.71–2.95 Å, 3 Sr at 3.05–3.31 Å
Volume 216.9 Å³ per formula unit, formation energy -501 kJ/mol

### SrAuIn3
Space group I4mm (No. 107), 10 atoms in the conventional cell
Cell: a = 4.505 Å, c = 12.411 Å
Sr ×2 at 0.5000 0.5000 0.5029; neighbours 4 Au at 3.42 Å, 12 In at 3.48–4.00 Å, 4 Sr at 4.50 Å
In ×4 at 0.5000 0.0000 0.7689; neighbours 2 Au at 2.79 Å, 6 In at 2.95–3.19 Å, 4 Sr at 3.68–4.00 Å
In ×2 at 0.0000 0.0000 0.6159; neighbours 1 Au at 2.66 Å, 4 In at 2.95 Å, 4 Sr at 3.48 Å
Au ×2 at 0.5000 0.5000 0.9016; neighbours 5 In at 2.66–2.79 Å, 4 Sr at 3.42 Å
Volume 125.9 Å³ per formula unit, formation energy -244 kJ/mol

### Sr10Au27In17
Space group Pm (No. 6), 54 atoms in the conventional cell
Cell: a = 8.899 Å, b = 4.651 Å, c = 28.974 Å, β = 90.47 °
Sr ×1 at 0.3230 0.0000 0.7484; neighbours 9 Au at 3.30–3.40 Å, 7 In at 3.52–3.73 Å, 2 Sr at 4.65 Å
Sr ×1 at 0.6686 0.5000 0.2500; neighbours 8 Au at 3.30–3.44 Å, 10 In at 3.54–4.18 Å, 2 Sr at 4.65 Å
Sr ×1 at 0.1974 0.0000 0.1242; neighbours 9 Au at 3.24–3.64 Å, 8 In at 3.51–4.06 Å, 3 Sr at 4.15–4.65 Å
Sr ×1 at 0.2039 0.0000 0.3759; neighbours 9 Au at 3.25–3.64 Å, 8 In at 3.51–4.06 Å, 3 Sr at 4.16–4.65 Å
Sr ×1 at 0.7938 0.5000 0.8746; neighbours 9 Au at 3.22–3.59 Å, 8 In at 3.57–4.09 Å, 3 Sr at 4.15–4.65 Å
Sr ×1 at 0.8144 0.5000 0.6296; neighbours 12 Au at 3.28–4.06 Å, 6 In at 3.42–4.10 Å, 3 Sr at 4.25–4.65 Å
Sr ×1 at 0.3249 0.0000 0.5148; neighbours 9 Au at 3.23–3.39 Å, 4 In at 3.46–3.54 Å, 5 Sr at 4.09–4.65 Å
Sr ×1 at 0.3094 0.0000 0.9852; neighbours 9 Au at 3.23–3.49 Å, 4 In at 3.45–3.55 Å, 5 Sr at 4.10–4.65 Å
Sr ×1 at 0.6914 0.5000 0.4876; neighbours 9 Au at 3.23–3.47 Å, 4 In at 3.45–3.58 Å, 5 Sr at 4.09–4.65 Å
Sr ×1 at 0.6786 0.5000 0.0132; neighbours 9 Au at 3.23–3.44 Å, 4 In at 3.45–3.56 Å, 5 Sr at 4.10–4.65 Å
In ×1 at 0.4346 0.0000 0.6322; neighbours 7 Au at 2.78–2.83 Å, 2 In at 3.35 Å, 4 Sr at 3.52–4.10 Å
In ×1 at 0.4160 0.0000 0.8676; neighbours 7 Au at 2.79–2.85 Å, 2 In at 3.23 Å, 4 Sr at 3.54–4.09 Å
In ×1 at 0.5769 0.5000 0.3688; neighbours 7 Au at 2.78–2.84 Å, 2 In at 3.26 Å, 4 Sr at 3.54–4.06 Å
In ×1 at 0.5706 0.5000 0.1313; neighbours 7 Au at 2.79–2.84 Å, 2 In at 3.26 Å, 4 Sr at 3.54–4.06 Å
In ×1 at 0.2787 0.0000 0.2500; neighbours 7 Au at 2.83–2.90 Å, 4 In at 3.52 Å, 4 Sr at 3.71–4.18 Å
In ×1 at 0.7233 0.5000 0.7511; neighbours 7 Au at 2.82–2.87 Å, 2 In at 3.37 Å, 2 Sr at 3.62 Å
In ×1 at 0.9418 0.0000 0.5353; neighbours 5 Au at 2.70–2.83 Å, 2 In at 3.31 Å, 5 Sr at 3.46–3.77 Å
In ×1 at 0.9275 0.0000 0.9639; neighbours 5 Au at 2.71–2.84 Å, 2 In at 3.31 Å, 5 Sr at 3.45–3.67 Å
In ×1 at 0.0716 0.5000 0.4649; neighbours 5 Au at 2.71–2.85 Å, 2 In at 3.31 Å, 5 Sr at 3.45–3.67 Å
In ×1 at 0.0609 0.5000 0.0343; neighbours 5 Au at 2.71–2.84 Å, 2 In at 3.31 Å, 5 Sr at 3.45–3.69 Å
In ×1 at 0.8097 0.0000 0.1605; neighbours 6 Au at 2.74–3.46 Å, 4 In at 3.24–3.26 Å, 3 Sr at 3.62–3.71 Å
In ×1 at 0.8143 0.0000 0.3389; neighbours 6 Au at 2.73–3.46 Å, 4 In at 3.24–3.26 Å, 3 Sr at 3.62–3.70 Å
In ×1 at 0.1814 0.5000 0.8389; neighbours 6 Au at 2.74–3.42 Å, 4 In at 3.23–3.31 Å, 3 Sr at 3.61–3.73 Å
In ×1 at 0.1842 0.5000 0.6633; neighbours 7 Au at 2.77–3.11 Å, 2 In at 3.35 Å, 3 Sr at 3.42–3.60 Å
In ×1 at 0.9561 0.0000 0.7960; neighbours 5 Au at 2.70–2.84 Å, 4 In at 3.31–3.37 Å, 3 Sr at 3.55 Å
In ×1 at 0.0342 0.5000 0.3010; neighbours 4 Au at 2.70–2.85 Å, 5 In at 2.97–3.52 Å, 3 Sr at 3.51–3.56 Å
In ×1 at 0.0314 0.5000 0.1986; neighbours 4 Au at 2.70–2.85 Å, 5 In at 2.97–3.52 Å, 3 Sr at 3.51–3.57 Å
Au ×1 at 0.1252 0.0000 0.6140; neighbours 3 Au at 2.76–2.80 Å, 4 In at 2.78–2.80 Å, 3 Sr at 3.39–3.64 Å
Au ×1 at 0.0997 0.0000 0.8830; neighbours 5 In at 2.75–2.85 Å, 2 Au at 2.83 Å, 3 Sr at 3.49–3.59 Å
Au ×1 at 0.8908 0.5000 0.3852; neighbours 5 In at 2.76–2.83 Å, 2 Au at 2.82 Å, 3 Sr at 3.47–3.64 Å
Au ×1 at 0.8840 0.5000 0.1143; neighbours 5 In at 2.76–2.84 Å, 2 Au at 2.82 Å, 3 Sr at 3.44–3.64 Å
Au ×1 at 0.6541 0.0000 0.5642; neighbours 2 In at 2.70–2.78 Å, 2 Au at 2.85 Å, 5 Sr at 3.23–3.31 Å
Au ×1 at 0.6355 0.0000 0.9368; neighbours 2 In at 2.71–2.79 Å, 2 Au at 2.85 Å, 5 Sr at 3.23–3.27 Å
Au ×1 at 0.3630 0.5000 0.4384; neighbours 2 In at 2.71–2.78 Å, 2 Au at 2.86 Å, 5 Sr at 3.23–3.26 Å
Au ×1 at 0.3527 0.5000 0.0616; neighbours 2 In at 2.71–2.79 Å, 2 Au at 2.86 Å, 5 Sr at 3.23–3.26 Å
Au ×1 at 0.5132 0.0000 0.1847; neighbours 4 In at 2.74–2.84 Å, 3 Au at 2.83–3.15 Å, 3 Sr at 3.30 Å
Au ×1 at 0.5164 0.0000 0.3153; neighbours 4 In at 2.73–2.84 Å, 3 Au at 2.83–3.16 Å, 3 Sr at 3.30 Å
Au ×1 at 0.4776 0.5000 0.8139; neighbours 4 In at 2.74–2.86 Å, 3 Au at 2.82–3.15 Å, 3 Sr at 3.30 Å
Au ×1 at 0.4873 0.5000 0.6856; neighbours 4 In at 2.77–2.83 Å, 3 Au at 2.84–3.11 Å, 3 Sr at 3.30–3.34 Å
Au ×1 at 0.6667 0.0000 0.6989; neighbours 3 In at 2.82 Å, 4 Au at 2.82–3.07 Å, 3 Sr at 3.35–3.39 Å
Au ×1 at 0.6544 0.0000 0.8048; neighbours 4 In at 2.70–2.87 Å, 3 Au at 2.82–3.07 Å, 3 Sr at 3.32–3.36 Å
Au ×1 at 0.3378 0.5000 0.3047; neighbours 4 In at 2.70–2.86 Å, 3 Au at 2.83–3.17 Å, 3 Sr at 3.33–3.35 Å
Au ×1 at 0.3349 0.5000 0.1954; neighbours 4 In at 2.70–2.86 Å, 3 Au at 2.83–3.17 Å, 3 Sr at 3.33–3.35 Å
Au ×1 at 0.5333 0.0000 0.0761; neighbours 3 In at 2.84–3.46 Å, 4 Au at 2.86–3.29 Å, 4 Sr at 3.23–3.31 Å
Au ×1 at 0.5440 0.0000 0.4242; neighbours 3 In at 2.84–3.46 Å, 4 Au at 2.86–3.24 Å, 4 Sr at 3.24–3.32 Å
Au ×1 at 0.4553 0.5000 0.9226; neighbours 3 In at 2.84–3.42 Å, 4 Au at 2.85–3.28 Å, 4 Sr at 3.23–3.33 Å
Au ×1 at 0.4745 0.5000 0.5783; neighbours 2 In at 2.82 Å, 4 Au at 2.85–3.33 Å, 4 Sr at 3.24–3.36 Å
Au ×1 at 0.9529 0.0000 0.2498; neighbours 7 In at 2.85–2.90 Å, 2 Sr at 3.44 Å
Au ×1 at 0.0451 0.5000 0.7509; neighbours 5 In at 2.79–2.86 Å, 2 Au at 2.83 Å, 3 Sr at 3.40–4.06 Å
Au ×1 at 0.8983 0.0000 0.0596; neighbours 4 In at 2.79–3.03 Å, 3 Au at 2.82–3.29 Å, 3 Sr at 3.24–3.32 Å
Au ×1 at 0.9054 0.0000 0.4398; neighbours 4 In at 2.78–3.03 Å, 3 Au at 2.82–3.24 Å, 3 Sr at 3.25–3.32 Å
Au ×1 at 0.0912 0.5000 0.9386; neighbours 4 In at 2.79–3.00 Å, 3 Au at 2.83–3.28 Å, 3 Sr at 3.22–3.31 Å
Au ×1 at 0.1048 0.5000 0.5605; neighbours 4 In at 2.78–3.06 Å, 3 Au at 2.80–3.33 Å, 3 Sr at 3.28–3.32 Å
Au ×1 at 0.9834 0.0000 0.6984; neighbours 4 Au at 2.76–2.83 Å, 3 In at 2.84–3.11 Å, 3 Sr at 3.34–3.41 Å
Volume 1199.2 Å³ per formula unit, formation energy -2755 kJ/mol

### SrAu5In
Space group I-4m2 (No. 119), 14 atoms in the conventional cell
Cell: a = 7.146 Å, c = 5.434 Å
Sr ×2 at 0.5000 0.5000 0.5000; neighbours 16 Au at 3.09–3.82 Å, 4 In at 3.82 Å
In ×2 at 0.5000 0.0000 0.2500; neighbours 10 Au at 2.72–2.92 Å, 4 Sr at 3.82 Å
Au ×8 at 0.6942 0.6942 0.0000; neighbours 6 Au at 2.78–2.94 Å, 2 In at 2.92 Å, 3 Sr at 3.09–3.35 Å
Au ×2 at 0.5000 0.0000 0.7500; neighbours 2 In at 2.72 Å, 8 Au at 2.92 Å, 4 Sr at 3.82 Å
Volume 138.8 Å³ per formula unit, formation energy -276 kJ/mol

### Sr4Au15In17
Space group Pm (No. 6), 36 atoms in the conventional cell
Cell: a = 12.779 Å, b = 4.327 Å, c = 14.230 Å, β = 90.57 °
Sr ×1 at 0.3996 0.5000 0.2066; neighbours 7 Au at 3.26–3.65 Å, 10 In at 3.60–4.00 Å, 2 Sr at 4.33 Å
Sr ×1 at 0.0967 0.5000 0.7049; neighbours 9 Au at 3.29–3.74 Å, 8 In at 3.40–3.95 Å, 2 Sr at 4.33 Å
Sr ×1 at 0.6003 0.0000 0.7964; neighbours 9 Au at 3.30–3.81 Å, 9 In at 3.41–4.17 Å, 2 Sr at 4.33 Å
Sr ×1 at 0.9049 0.0000 0.2908; neighbours 8 Au at 3.39–3.77 Å, 10 In at 3.46–4.15 Å, 2 Sr at 4.33 Å
In ×1 at 0.2774 0.5000 0.4810; neighbours 6 Au at 2.81–3.24 Å, 5 In at 3.11–3.53 Å, 1 Sr at 3.95 Å
In ×1 at 0.2194 0.5000 0.9813; neighbours 6 Au at 2.81–3.21 Å, 5 In at 3.21–3.52 Å, 1 Sr at 3.93 Å
In ×1 at 0.7154 0.0000 0.5231; neighbours 5 Au at 2.81–2.89 Å, 6 In at 3.27–3.53 Å, 2 Sr at 4.12–4.17 Å
In ×1 at 0.7872 0.0000 0.0177; neighbours 6 Au at 2.80–3.22 Å, 5 In at 3.23–3.43 Å, 2 Sr at 3.93–4.15 Å
In ×1 at 0.9070 0.5000 0.4923; neighbours 4 Au at 2.73–2.80 Å, 5 In at 3.09–3.30 Å, 3 Sr at 3.59–3.86 Å
In ×1 at 0.5877 0.5000 0.9977; neighbours 4 Au at 2.68–2.79 Å, 5 In at 3.05–3.35 Å, 3 Sr at 3.59–3.84 Å
In ×1 at 0.0799 0.0000 0.5009; neighbours 4 Au at 2.68–2.77 Å, 5 In at 3.09–3.34 Å, 3 Sr at 3.62–3.72 Å
In ×1 at 0.4193 0.0000 0.0046; neighbours 4 Au at 2.67–2.78 Å, 5 In at 3.05–3.36 Å, 3 Sr at 3.61–3.78 Å
In ×1 at 0.7123 0.5000 0.1914; neighbours 4 Au at 2.70–2.81 Å, 5 In at 3.12–3.43 Å, 3 Sr at 3.56–4.00 Å
In ×1 at 0.8037 0.5000 0.7028; neighbours 6 Au at 2.74–2.89 Å, 3 In at 3.29–3.53 Å, 3 Sr at 3.64–3.74 Å
In ×1 at 0.3024 0.0000 0.7988; neighbours 6 Au at 2.74–2.89 Å, 1 In at 3.27 Å, 3 Sr at 3.65–3.81 Å
In ×1 at 0.1976 0.0000 0.2982; neighbours 6 Au at 2.75–2.89 Å, 3 In at 3.27–3.53 Å, 3 Sr at 3.62–3.74 Å
In ×1 at 0.6013 0.0000 0.3126; neighbours 4 Au at 2.72–2.93 Å, 5 In at 3.02–3.32 Å, 3 Sr at 3.68–3.90 Å
In ×1 at 0.5153 0.5000 0.4380; neighbours 4 Au at 2.79–2.82 Å, 5 In at 3.02–3.11 Å, 1 Sr at 3.60 Å
In ×1 at 0.9777 0.5000 0.9175; neighbours 6 Au at 2.77–2.86 Å, 3 In at 3.20 Å, 1 Sr at 3.40 Å
In ×1 at 0.4703 0.0000 0.5859; neighbours 6 Au at 2.76–2.99 Å, 3 In at 3.08–3.27 Å, 1 Sr at 3.41 Å
In ×1 at 0.0316 0.0000 0.0769; neighbours 6 Au at 2.74–2.89 Å, 5 In at 3.20–3.52 Å, 1 Sr at 3.46 Å
Au ×1 at 0.0848 0.5000 0.3793; neighbours 6 In at 2.77–2.85 Å, 1 Au at 2.79 Å, 2 Sr at 3.39 Å
Au ×1 at 0.4124 0.5000 0.8821; neighbours 6 In at 2.77–2.85 Å, 1 Au at 2.78 Å, 2 Sr at 3.46 Å
Au ×1 at 0.9092 0.0000 0.6174; neighbours 6 In at 2.75–2.83 Å, 1 Au at 2.79 Å, 2 Sr at 3.45 Å
Au ×1 at 0.5949 0.0000 0.1214; neighbours 7 In at 2.72–2.88 Å, 2 Sr at 3.53 Å
Au ×1 at 0.7263 0.5000 0.3886; neighbours 7 In at 2.73–2.89 Å, 2 Sr at 3.45 Å
Au ×1 at 0.7626 0.5000 0.8949; neighbours 5 In at 2.68–2.80 Å, 2 Au at 2.97 Å, 2 Sr at 3.30 Å
Au ×1 at 0.2554 0.0000 0.6057; neighbours 5 In at 2.68–2.81 Å, 2 Au at 2.96 Å, 2 Sr at 3.29 Å
Au ×1 at 0.2441 0.0000 0.1056; neighbours 5 In at 2.67–2.81 Å, 2 Au at 2.96 Å, 2 Sr at 3.26 Å
Au ×1 at 0.8995 0.5000 0.1051; neighbours 6 In at 2.70–2.87 Å, 1 Au at 2.97 Å, 2 Sr at 3.41 Å
Au ×1 at 0.6103 0.5000 0.6176; neighbours 6 In at 2.74–2.89 Å, 1 Au at 3.05 Å, 2 Sr at 3.34 Å
Au ×1 at 0.1131 0.0000 0.8880; neighbours 6 In at 2.74–2.89 Å, 1 Au at 3.01 Å, 2 Sr at 3.39 Å
Au ×1 at 0.3887 0.0000 0.3885; neighbours 7 In at 2.75–2.99 Å, 2 Sr at 3.38 Å
Au ×1 at 0.1145 0.5000 0.1855; neighbours 4 Au at 2.79–2.97 Å, 5 In at 2.86–3.21 Å, 3 Sr at 3.65–3.77 Å
Au ×1 at 0.3855 0.5000 0.6880; neighbours 4 Au at 2.78–3.05 Å, 5 In at 2.83–3.24 Å, 3 Sr at 3.70–3.81 Å
Au ×1 at 0.8918 0.0000 0.8129; neighbours 4 Au at 2.79–3.01 Å, 5 In at 2.84–3.22 Å, 3 Sr at 3.73 Å
Volume 786.9 Å³ per formula unit, formation energy -1481 kJ/mol